Crystal structures (calculated, ±1.2 kcal/mol per atom)

### CuGeN2
Space group Pbca (No. 61), 64 atoms in the conventional cell
Cell: a = 5.191 Å, b = 10.388 Å, c = 13.306 Å
Cu ×8 at 0.7075 0.4700 0.9375; neighbours 4 N at 1.95–2.13 Å
Cu ×8 at 0.7674 0.7767 0.8091; neighbours 4 N at 1.98–2.11 Å
Ge ×8 at 0.6647 0.5326 0.6865; neighbours 4 N at 1.84 Å
Ge ×8 at 0.7758 0.7886 0.5615; neighbours 4 N at 1.83–1.87 Å
N ×8 at 0.6676 0.9715 0.7995; neighbours 2 Ge at 1.85 Å, 2 Cu at 1.95–2.09 Å
N ×8 at 0.6314 0.7825 0.9488; neighbours 2 Ge at 1.83–1.85 Å, 2 Cu at 1.99–2.13 Å
N ×8 at 0.6869 0.9621 0.5736; neighbours 2 Ge at 1.84–1.87 Å, 2 Cu at 1.95–2.05 Å
N ×8 at 0.6502 0.7105 0.6775; neighbours 2 Ge at 1.85 Å, 2 Cu at 1.98–2.11 Å
Volume 44.8 Å³ per formula unit, formation energy 21 kcal/mol

---

### CuGeN2
Space group P-1 (No. 2), 8 atoms in the conventional cell
Cell: a = 2.900 Å, b = 2.966 Å, c = 10.651 Å, α = 87.68 °, β = 85.03 °, γ = 64.68 °
Cu ×1 at 0.0000 0.0000 0.5000; neighbours 4 N at 1.95 Å
Cu ×1 at 0.0000 0.0000 0.0000; neighbours 2 N at 1.88 Å
Ge ×2 at 0.4177 0.3901 0.7431; neighbours 5 N at 1.89–2.03 Å
N ×2 at 0.9355 0.9824 0.1775; neighbours 1 Cu at 1.88 Å, 3 Ge at 1.89–1.97 Å
N ×2 at 0.0770 0.4860 0.3814; neighbours 2 Cu at 1.95 Å, 2 Ge at 1.95–2.03 Å
Volume 41.3 Å³ per formula unit, formation energy 29 kcal/mol

---

### Na2Cu3Ge4O12
Space group P-1 (No. 2), 21 atoms in the conventional cell
Cell: a = 5.467 Å, b = 6.166 Å, c = 7.657 Å, α = 87.53 °, β = 77.77 °, γ = 86.98 °
Na ×2 at 0.0933 0.2447 0.5888; neighbours 7 O at 2.27–2.91 Å
Cu ×2 at 0.5094 0.1571 0.8231; neighbours 4 O at 1.93–1.97 Å
Cu ×1 at 0.0000 0.0000 0.0000; neighbours 4 O at 1.92–1.97 Å
Ge ×2 at 0.2428 0.3983 0.1816; neighbours 4 O at 1.71–1.78 Å
Ge ×2 at 0.6939 0.2213 0.3719; neighbours 4 O at 1.72–1.76 Å
O ×2 at 0.7034 0.1179 0.5830; neighbours 1 Ge at 1.72 Å, 1 Cu at 1.94 Å, 2 Na at 2.32–2.71 Å
O ×2 at 0.2761 0.6555 0.0879; neighbours 1 Ge at 1.71 Å, 1 Cu at 1.93 Å, 1 Na at 2.91 Å
O ×2 at 0.2704 0.1674 0.0553; neighbours 1 Ge at 1.74 Å, 2 Cu at 1.97 Å
O ×2 at 0.4171 0.3666 0.3536; neighbours 2 Ge at 1.75–1.78 Å, 1 Na at 2.37 Å
O ×2 at 0.9362 0.4064 0.3189; neighbours 2 Ge at 1.76–1.78 Å, 2 Na at 2.28–2.55 Å
O ×2 at 0.2345 0.9929 0.7744; neighbours 1 Ge at 1.74 Å, 2 Cu at 1.92–1.96 Å, 1 Na at 2.27 Å
Volume 251.8 Å³ per formula unit, formation energy -820 kcal/mol

---

### NdCu2Ge2
Space group I4/mmm (No. 139), 10 atoms in the conventional cell
Cell: a = 4.103 Å, c = 10.179 Å
Nd ×2 at 0.5000 0.5000 0.5000; neighbours 10 Ge at 3.15–3.85 Å, 8 Cu at 3.27 Å, 4 Nd at 4.10 Å
Cu ×4 at 0.0000 0.5000 0.2500; neighbours 4 Ge at 2.43 Å, 4 Cu at 2.90 Å, 4 Nd at 3.27 Å
Ge ×4 at 0.5000 0.5000 0.1217; neighbours 4 Cu at 2.43 Å, 1 Ge at 2.48 Å, 5 Nd at 3.15–3.85 Å
Volume 85.7 Å³ per formula unit, formation energy -73 kcal/mol
Same arrangement of atoms: PuOs2Si2, LuCo2Ge2, EuFe2Si2, NpCo2Si2